# Relaxed crystal structures (calculated, machine-learned potential, ±0.7 kcal/mol per atom)

### SrCuLaRuO6
Space group P1 (No. 1), 70 atoms in the conventional cell
Cell: a = 5.502 Å, b = 5.523 Å, c = 31.842 Å, α = 85.34 °, β = 85.46 °, γ = 61.21 °
Sr: neighbours 11 to 12 O at 2.44–3.25 Å
La: neighbours 12 O at 2.37–3.40 Å
Cu: neighbours 6 O at 1.89–2.22 Å
Ru: neighbours 6 O at 1.88–2.02 Å
O: neighbours 0 to 2 Ru at 1.88–2.02 Å, 0 to 2 Cu at 1.89–2.22 Å, 0 to 4 Sr at 2.44–3.25 Å, 0 to 4 La at 2.37–3.40 Å
Volume 120.6 Å³ per formula unit, formation energy -496 kcal/mol

### SrCuLaRuO6
Space group P1 (No. 1), 20 atoms in the conventional cell
Cell: a = 5.630 Å, b = 5.673 Å, c = 7.642 Å, α = 89.74 °, β = 89.84 °, γ = 85.72 °
Sr ×1 at 0.5002 0.5366 0.7505; neighbours 12 O at 2.48–3.34 Å
Sr ×1 at 0.0064 0.9702 0.2496; neighbours 12 O at 2.46–3.19 Å
La ×1 at 0.9917 0.0407 0.7502; neighbours 12 O at 2.40–3.27 Å
La ×1 at 0.4948 0.4522 0.2520; neighbours 10 O at 2.43–3.24 Å
Cu ×1 at 0.9990 0.5049 0.0003; neighbours 6 O at 1.97–2.28 Å
Cu ×1 at 0.4979 0.9942 0.5013; neighbours 6 O at 1.96–2.30 Å
Ru ×1 at 0.9990 0.5036 0.4995; neighbours 6 O at 1.94–1.96 Å
Ru ×1 at 0.5009 0.9964 0.0007; neighbours 6 O at 1.93–1.96 Å
O ×1 at 0.4194 0.9903 0.7515; neighbours 1 Ru at 1.96 Å, 1 Cu at 1.96 Å, 2 La at 2.40–3.26 Å, 2 Sr at 2.58–3.17 Å
O ×1 at 0.0659 0.4740 0.7485; neighbours 1 Ru at 1.94 Å, 1 Cu at 1.97 Å, 2 Sr at 2.50–3.18 Å, 2 La at 2.52–3.21 Å
O ×1 at 0.5681 0.0124 0.2495; neighbours 1 Ru at 1.94 Å, 1 Cu at 1.97 Å, 2 Sr at 2.46–3.19 Å, 2 La at 2.50–3.23 Å
O ×1 at 0.9184 0.5201 0.2506; neighbours 1 Ru at 1.96 Å, 1 Cu at 1.97 Å, 2 La at 2.44–3.24 Å, 2 Sr at 2.64–3.12 Å
O ×1 at 0.7876 0.7908 0.9554; neighbours 1 Ru at 1.95 Å, 1 Cu at 1.97 Å, 1 La at 2.45 Å, 2 Sr at 2.74–2.80 Å
O ×1 at 0.7400 0.3010 0.5309; neighbours 1 Ru at 1.94 Å, 1 Cu at 2.30 Å, 2 Sr at 2.48–3.16 Å, 2 La at 2.58–2.65 Å
O ×1 at 0.2162 0.2219 0.4596; neighbours 1 Ru at 1.96 Å, 1 Cu at 1.99 Å, 2 Sr at 2.51–3.34 Å, 2 La at 2.64–2.78 Å
O ×1 at 0.3116 0.7305 0.0385; neighbours 1 Ru at 1.93 Å, 1 Cu at 2.27 Å, 2 La at 2.44–3.27 Å, 2 Sr at 2.65 Å
O ×1 at 0.2229 0.2188 0.0393; neighbours 1 Ru at 1.96 Å, 1 Cu at 2.00 Å, 2 Sr at 2.51–3.30 Å, 2 La at 2.66–2.80 Å
O ×1 at 0.2666 0.6937 0.4634; neighbours 1 Ru at 1.94 Å, 1 Cu at 2.24 Å, 2 La at 2.43–3.26 Å, 2 Sr at 2.63–2.68 Å
O ×1 at 0.7933 0.7900 0.5433; neighbours 1 Ru at 1.95 Å, 1 Cu at 1.98 Å, 1 La at 2.46 Å, 2 Sr at 2.76 Å
O ×1 at 0.7003 0.2578 0.9655; neighbours 1 Ru at 1.94 Å, 1 Cu at 2.28 Å, 2 Sr at 2.49–3.15 Å, 2 La at 2.57–2.68 Å
Volume 121.7 Å³ per formula unit, formation energy -499 kcal/mol

### CuLaSO
Space group P4/nmm (No. 129), 8 atoms in the conventional cell, origin choice 2
Cell: a = 3.972 Å, c = 8.445 Å
La ×2 at 0.7500 0.7500 0.8512; neighbours 4 O at 2.35 Å, 4 S at 3.23 Å
Cu ×2 at 0.2500 0.7500 0.5000; neighbours 4 S at 2.42 Å
S ×2 at 0.2500 0.2500 0.6628; neighbours 4 Cu at 2.42 Å, 4 La at 3.23 Å
O ×2 at 0.7500 0.2500 0.0000; neighbours 4 La at 2.35 Å
Volume 66.6 Å³ per formula unit, formation energy -214 kcal/mol
Same arrangement of atoms: AgBaSF, CuPrSO, CuSmSeF, LiLaSO


# Relaxed crystal structures (±0.05 eV/atom)

LaCu
Space group Pnma (No. 62), 8 atoms in the conventional cell
Cell: a = 7.355 Å, b = 4.560 Å, c = 5.888 Å
La ×4 at 0.1762 0.7500 0.3701
Cu ×4 at 0.0354 0.7500 0.8839
Volume 49.4 Å³ per formula unit, formation energy -0.134 eV/atom

LiTiV3O10
Space group C2 (No. 5), 30 atoms in the conventional cell
Cell: a = 9.182 Å, b = 9.279 Å, c = 4.499 Å, β = 92.90 °
Li ×2 at 0.0000 0.9999 0.0000
Ti ×2 at 0.0000 0.2499 0.5000
V ×2 at 0.0000 0.7507 0.5000
V ×4 at 0.2508 0.4985 0.3763
O ×4 at 0.8862 0.6476 0.6981
O ×4 at 0.2726 0.4963 0.7307
O ×4 at 0.9005 0.8611 0.2601
O ×4 at 0.8935 0.1316 0.2582
O ×4 at 0.8810 0.3646 0.7160
Volume 191.4 Å³ per formula unit, formation energy -2.470 eV/atom

Mn3TiO8
Space group P4_332 (No. 212), 48 atoms in the conventional cell
Cell: a = 8.084 Å
Ti ×4 at 0.1250 0.8750 0.3750
Mn ×12 at 0.1208 0.1292 0.6250
O ×24 at 0.1057 0.1164 0.3901
O ×8 at 0.1137 0.6137 0.8863
Volume 132.1 Å³ per formula unit, formation energy -2.070 eV/atom


# Crystal structures of Cu3La8O16 (±7 meV/atom)

A) P1, 418.1 Å³ per formula unit, relative energy 95 meV/atom; a = 6.860 Å, b = 7.906 Å, c = 9.088 Å, α = 102.8 °, β = 109.3 °, γ = 106.4 °
   La: 7 to 8 O at 2.32–3.00 Å
   Cu: 2 to 4 O at 1.78–2.32 Å
   O: 0 to 1 O at 1.49–1.51 Å, 0 to 2 Cu at 1.78–2.32 Å, 2 to 4 La at 2.32–3.00 Å

B) P-1, 362.8 Å³ per formula unit, relative energy 0 meV/atom; a = 7.086 Å, b = 7.428 Å, c = 8.291 Å, α = 63.5 °, β = 69.5 °, γ = 74.8 °
   La: 9 O at 2.36–2.78 Å
   Cu: 6 O at 1.80–2.40 Å
   O: 0 to 2 Cu at 1.80–2.40 Å, 4 to 5 La at 2.36–2.78 Å